Relaxed crystal structures (computed, ±5 kJ/mol per atom)

CrPO5
Space group P-1 (No. 2), 28 atoms in the conventional cell
Cell: a = 6.906 Å, b = 7.131 Å, c = 7.160 Å, α = 86.71 °, β = 68.32 °, γ = 89.74 °
Cr ×2 at 0.3100 0.7185 0.4567
Cr ×2 at 0.8021 0.7863 0.9416
P ×2 at 0.4618 0.9092 0.7671
P ×2 at 0.0301 0.5920 0.2369
O ×2 at 0.1174 0.7428 0.3321
O ×2 at 0.6116 0.2531 0.3232
O ×2 at 0.5012 0.6324 0.2981
O ×2 at 0.3615 0.9760 0.3951
O ×2 at 0.2742 0.0337 0.8641
O ×2 at 0.9751 0.6915 0.0705
O ×2 at 0.8394 0.4956 0.3961
O ×2 at 0.5416 0.8203 0.9244
O ×2 at 0.7936 0.5479 0.8521
O ×2 at 0.9558 0.8909 0.7502
Volume 81.8 Å³ per formula unit, formation energy -1416 kJ/mol

LiAg2Sn
Space group Fm-3m (No. 225), 16 atoms in the conventional cell
Cell: a = 6.547 Å
Li ×4 at 0.0000 0.5000 0.5000
Ag ×8 at 0.2500 0.2500 0.7500
Sn ×4 at 0.0000 0.5000 0.0000
Volume 70.2 Å³ per formula unit, formation energy -88 kJ/mol